Crystal structures (computed, machine-learned potential, ±0.05 eV/atom)

### Mg2EuH5
Space group P4/mmm (No. 123), 8 atoms in the conventional cell
Cell: a = 3.628 Å, c = 8.028 Å
Eu ×1 at 0.0000 0.0000 0.0000
Mg ×2 at 0.5000 0.5000 0.2834
H ×1 at 0.5000 0.5000 0.0000
H ×4 at 0.0000 0.5000 0.2117
Volume 105.6 Å³ per formula unit, formation energy -0.284 eV/atom

### NiO2
Space group P6_3/mmc (No. 194), 6 atoms in the conventional cell
Cell: a = 2.781 Å, c = 9.602 Å
Ni ×2 at 0.0000 0.0000 0.0000
O ×4 at 0.6667 0.3333 0.0987
Volume 32.2 Å³ per formula unit, formation energy -0.786 eV/atom

### Bi4B2O9
Space group P2_1/c (No. 14), 60 atoms in the conventional cell
Cell: a = 11.054 Å, b = 6.597 Å, c = 10.996 Å, β = 91.31 °
Bi ×4 at 0.6575 0.0635 0.5196
Bi ×4 at 0.4960 0.0769 0.8412
Bi ×4 at 0.1945 0.4525 0.5096
Bi ×4 at 0.0079 0.0170 0.6534
B ×4 at 0.7749 0.2405 0.7459
B ×4 at 0.2481 0.2676 0.7341
O ×4 at 0.2876 0.1849 0.8420
O ×4 at 0.6575 0.1787 0.7194
O ×4 at 0.8527 0.2519 0.6486
O ×4 at 0.4996 0.1054 0.3955
O ×4 at 0.6175 0.0991 0.0033
O ×4 at 0.1357 0.1501 0.2166
O ×4 at 0.0788 0.1537 0.4864
O ×4 at 0.8118 0.2138 0.3622
O ×4 at 0.3215 0.2296 0.1325
Volume 200.4 Å³ per formula unit, formation energy -1.715 eV/atom

### PmPr
Space group P-6m2 (No. 187), 2 atoms in the conventional cell
Cell: a = 3.622 Å, c = 5.869 Å
Pm ×1 at 0.6667 0.3333 0.0000
Pr ×1 at 0.3333 0.6667 0.5000
Volume 66.7 Å³ per formula unit, formation energy 0.021 eV/atom